UO2F2 polymorphs (computed, ±0.8 kcal/mol)

1) Cmmm, 69.5 Å³ per formula unit, energy above the lowest 9.8 kcal/mol; a = 5.583 Å, b = 6.499 Å, c = 3.829 Å
   U (0.000, 0.000, 0.000): 6 O at 1.78–3.16 Å, 4 F at 2.28 Å
   O (0.500, 0.227, 0.000): 3 U at 1.78–3.16 Å
   F (0.222, 0.000, 0.500): 2 U at 2.28 Å
2) R-3m, 79.3 Å³ per formula unit, energy above the lowest 0.0 kcal/mol; a = 4.196 Å, c = 15.605 Å
   U (0.667, 0.333, 0.333): 2 O at 1.75 Å, 6 F at 2.42 Å
   O (0.667, 0.333, 0.446): 1 U at 1.75 Å
   F (0.000, 0.000, 0.335): 3 U at 2.42 Å

* * *

Lowest-energy products of mixtures of solids, 0 K

UF6 + LiF: no products of lower energy found
SnF4 + NiF2 = NiSnF6   -0.63 ± 0.06 eV
PbS + MgS: no products of lower energy found
11 Rb2O + 11 Sb2O5 = 2 Rb2O2 + 4 Rb3Sb5O14 + 2 Rb3SbO3   -37.35 ± 0.7 eV
Gd2Te3 + Sm2Te3: no products of lower energy found
TbN + GdN: no products of lower energy found
18 NiSe + 9 Pd = 6 Ni3Se2 + Pd7Se4 + 2 PdSe   -1.65 ± 1.5 eV
PtS2 + 2 Ag = Ag2S + PtS   -0.02 ± 0.17 eV
Nd2Te3 + Tl2Te = 2 NdTlTe2   -0.19 ± 0.2 eV
CCl4 + 2 Zn = C + 2 ZnCl2   -7.24 ± 0.14 eV

* * *

UF6 + GaF3: no products of lower energy found
3 PdS2 + 4 Dy = 3 Pd + 2 Dy2S3   -21.04 ± 0.4 eV
2 Mg3N2 + Ca3N2 = 3 CaMg2N2   -0.90 ± 0.5 eV
NiS + B2S3: no products of lower energy found
TmBr3 + TbBr3: no products of lower energy found
CaTe + Bi: no products of lower energy found
PuO2 + Pb: no products of lower energy found
AgCl + AuCl3 = AgAuCl4   -0.27 ± 0.04 eV

* * *

UF6 + 2 Lu → U + 2 LuF3
Formation energies (eV): UF6 -23.162; Lu 0.000; U 0.000; LuF3 -17.445.
ΔE = 1×(0.000) + 2×(-17.445) − 1×(-23.162) − 2×(0.000) ≈ -11.73 ± 0.18 eV

Y2Se3 + Ho2Se3: no products of lower energy found

CdTe + 2 Li → Cd + Li2Te
Formation energies (eV): CdTe -1.06; Li 0.00; Cd 0.00; Li2Te -3.60.
ΔE = 1×(0.00) + 1×(-3.60) − 1×(-1.06) − 2×(0.00) = -2.54 ± 0.15 eV

NdBr3 + Ac → Nd + AcBr3
Formation energies (eV): NdBr3 -8.72; Ac 0.00; Nd 0.00; AcBr3 -9.54.
ΔE = 1×(0.00) + 1×(-9.54) − 1×(-8.72) − 1×(0.00) = -0.82 ± 0.1 eV

As2O5 + 3 SrO → Sr3As2O8
Formation energies (eV): As2O5 -9.459; SrO -6.148; Sr3As2O8 -34.563.
ΔE = 1×(-34.563) − 1×(-9.459) − 3×(-6.148) ≈ -6.66 ± 0.2 eV

ErI3 + 3 Rb → Er + 3 RbI
Formation energies (eV): ErI3 -6.0231; Rb 0.0000; Er 0.0000; RbI -3.4562.
ΔE = 1×(0.0000) + 3×(-3.4562) − 1×(-6.0231) − 3×(0.0000) ≈ -4.35 ± 0.14 eV